# Crystal structures (calculated, machine-learned potential, ±0.05 eV/atom)

### PrN
Space group Pm-3m (No. 221), 2 atoms in the conventional cell
Cell: a = 3.072 Å
Pr ×1 at 0.5000 0.5000 0.5000; neighbours 8 N at 2.66 Å
N ×1 at 0.0000 0.0000 0.0000; neighbours 8 Pr at 2.66 Å
Volume 29.0 Å³ per formula unit, formation energy -0.906 eV/atom

### Pr4N2S3
Space group C2/c (No. 15), 72 atoms in the conventional cell
Cell: a = 17.730 Å, b = 9.797 Å, c = 12.571 Å, β = 134.46 °
Pr ×8 at 0.3230 0.0415 0.9365; neighbours 2 N at 2.30–2.34 Å, 4 S at 2.82–2.90 Å
Pr ×8 at 0.8654 0.0510 0.4777; neighbours 2 N at 2.33–2.38 Å, 5 S at 2.97–3.36 Å
Pr ×8 at 0.5918 0.2031 0.1843; neighbours 2 N at 2.32–2.34 Å, 4 S at 2.87–2.92 Å
Pr ×8 at 0.3839 0.1985 0.7537; neighbours 2 N at 2.29–2.36 Å, 5 S at 2.99–3.27 Å
S ×8 at 0.4017 0.4975 0.2755; neighbours 6 Pr at 2.87–3.36 Å
S ×4 at 0.5000 0.0215 0.2500; neighbours 6 Pr at 2.84–3.00 Å
S ×8 at 0.3608 0.7508 0.9933; neighbours 6 Pr at 2.90–3.27 Å
S ×4 at 0.2500 0.2500 0.0000; neighbours 6 Pr at 2.82–2.98 Å
N ×8 at 0.1918 0.4948 0.7568; neighbours 4 Pr at 2.30–2.36 Å
N ×8 at 0.0841 0.7306 0.5370; neighbours 4 Pr at 2.29–2.38 Å
Volume 194.8 Å³ per formula unit, formation energy -2.109 eV/atom

### Pr3NSe3
Space group Pnma (No. 62), 28 atoms in the conventional cell
Cell: a = 12.627 Å, b = 4.115 Å, c = 13.238 Å
Pr ×4 at 0.7176 0.7500 0.1342; neighbours 1 N at 2.32 Å, 6 Se at 2.93–3.23 Å
Pr ×4 at 0.5798 0.7500 0.3711; neighbours 1 N at 2.25 Å, 6 Se at 2.94–3.97 Å
Pr ×4 at 0.5357 0.7500 0.8468; neighbours 2 N at 2.41 Å, 6 Se at 2.98–3.91 Å
Se ×4 at 0.7698 0.7500 0.8043; neighbours 6 Pr at 2.94–3.91 Å
Se ×4 at 0.0874 0.7500 0.8933; neighbours 6 Pr at 2.96–3.24 Å
Se ×4 at 0.8647 0.7500 0.4978; neighbours 6 Pr at 2.93–3.97 Å
N ×4 at 0.5487 0.7500 0.2037; neighbours 4 Pr at 2.25–2.41 Å
Volume 172.0 Å³ per formula unit, formation energy -2.099 eV/atom

### Pr3Si6N11
Space group P4bm (No. 100), 40 atoms in the conventional cell
Cell: a = 10.061 Å, c = 4.825 Å
Pr ×2 at 0.5000 0.5000 0.3514; neighbours 8 N at 2.58 Å
Pr ×4 at 0.6812 0.1812 0.3697; neighbours 8 N at 2.46–2.85 Å, 1 Si at 2.87 Å
Si ×4 at 0.1173 0.6173 0.4048; neighbours 4 N at 1.68–1.75 Å, 1 Pr at 2.87 Å
Si ×8 at 0.5785 0.7093 0.8948; neighbours 4 N at 1.71–1.76 Å
N ×2 at 0.5000 0.0000 0.4357; neighbours 2 Si at 1.68 Å, 2 Pr at 2.60 Å
N ×8 at 0.4198 0.6796 0.0076; neighbours 2 Si at 1.71–1.74 Å, 2 Pr at 2.46–2.58 Å
N ×4 at 0.8472 0.3472 0.0574; neighbours 3 Si at 1.75 Å, 1 Pr at 2.80 Å
N ×8 at 0.2294 0.0751 0.5398; neighbours 2 Si at 1.73 Å, 3 Pr at 2.59–2.85 Å
Volume 244.2 Å³ per formula unit, formation energy -1.452 eV/atom